Crystal structures (computed, ±0.05 eV/atom)

K2HoCl5
Space group Pnma (No. 62), 32 atoms in the conventional cell
Cell: a = 12.490 Å, b = 8.481 Å, c = 7.821 Å
K ×8 at 0.1714 0.4945 0.5565; neighbours 9 Cl at 3.09–3.77 Å
Ho ×4 at 0.4952 0.7500 0.5745; neighbours 7 Cl at 2.65–2.75 Å
Cl ×4 at 0.2015 0.7500 0.8418; neighbours 1 Ho at 2.66 Å, 4 K at 3.11–3.13 Å
Cl ×4 at 0.3213 0.7500 0.3801; neighbours 1 Ho at 2.65 Å, 4 K at 3.18–3.27 Å
Cl ×4 at 0.4905 0.7500 0.9185; neighbours 1 Ho at 2.69 Å, 4 K at 3.09–3.14 Å
Cl ×8 at 0.4264 0.0438 0.6656; neighbours 2 Ho at 2.73–2.75 Å, 3 K at 3.31–3.77 Å
Volume 207.1 Å³ per formula unit, formation energy -2.519 eV/atom

LiMn3B3O9
Space group P1 (No. 1), 32 atoms in the conventional cell
Cell: a = 5.758 Å, b = 7.835 Å, c = 8.804 Å, α = 109.48 °, β = 106.58 °, γ = 98.99 °
Li ×1 at 0.5697 0.8817 0.0547; neighbours 4 O at 1.84–2.11 Å
Li ×1 at 0.2312 0.5509 0.3892; neighbours 4 O at 1.92–2.01 Å
Mn ×1 at 0.3512 0.1129 0.2659; neighbours 5 O at 2.01–2.26 Å
Mn ×1 at 0.9368 0.2102 0.4244; neighbours 5 O at 1.85–2.16 Å
Mn ×1 at 0.2778 0.5365 0.0590; neighbours 5 O at 1.90–2.07 Å
Mn ×1 at 0.6933 0.4407 0.9248; neighbours 5 O at 1.86–2.06 Å
Mn ×1 at 0.0530 0.8036 0.5969; neighbours 5 O at 2.02–2.20 Å
Mn ×1 at 0.6516 0.9060 0.7459; neighbours 5 O at 1.88–2.07 Å
B ×1 at 0.0540 0.7908 0.9305; neighbours 3 O at 1.33–1.40 Å
B ×1 at 0.3045 0.5432 0.7220; neighbours 3 O at 1.34–1.44 Å
B ×1 at 0.6055 0.8578 0.3829; neighbours 3 O at 1.37–1.38 Å
B ×1 at 0.3881 0.1440 0.6164; neighbours 3 O at 1.35–1.39 Å
B ×1 at 0.7158 0.4568 0.2728; neighbours 3 O at 1.33–1.44 Å
B ×1 at 0.9364 0.2055 0.0749; neighbours 3 O at 1.35–1.40 Å
O ×1 at 0.2585 0.9376 0.0185; neighbours 1 B at 1.33 Å, 1 Li at 1.88 Å, 1 Mn at 2.01 Å
O ×1 at 0.8850 0.7653 0.7717; neighbours 1 B at 1.38 Å, 2 Mn at 1.88–2.11 Å
O ×1 at 0.3533 0.6658 0.6488; neighbours 1 B at 1.36 Å, 1 Li at 2.01 Å, 2 Mn at 2.07–2.20 Å
O ×1 at 0.6636 0.9710 0.2999; neighbours 1 B at 1.38 Å, 1 Li at 1.91 Å, 2 Mn at 1.98–2.26 Å
O ×1 at 0.1017 0.3920 0.6463; neighbours 1 B at 1.34 Å, 1 Mn at 1.85 Å
O ×1 at 0.4094 0.6972 0.2996; neighbours 1 B at 1.37 Å, 1 Mn at 1.91 Å, 1 Li at 1.92 Å
O ×1 at 0.4550 0.5900 0.8995; neighbours 1 B at 1.44 Å, 2 Mn at 1.95–2.06 Å, 1 Li at 2.11 Å
O ×1 at 0.7424 0.9210 0.5562; neighbours 1 B at 1.37 Å, 2 Mn at 1.92–2.13 Å
O ×1 at 0.9549 0.3241 0.9878; neighbours 1 B at 1.40 Å, 2 Mn at 1.92–2.07 Å
O ×1 at 0.0162 0.6454 0.9873; neighbours 1 B at 1.40 Å, 2 Mn at 1.90–2.06 Å
O ×1 at 0.2000 0.0869 0.4548; neighbours 1 B at 1.39 Å, 2 Mn at 1.92–2.14 Å
O ×1 at 0.5424 0.4171 0.1033; neighbours 1 B at 1.44 Å, 2 Mn at 1.92–2.04 Å
O ×1 at 0.5694 0.3093 0.6855; neighbours 1 B at 1.35 Å, 1 Mn at 1.86 Å
O ×1 at 0.9125 0.6093 0.3501; neighbours 1 B at 1.33 Å, 1 Li at 1.92 Å, 1 Mn at 2.02 Å
O ×1 at 0.3862 0.0209 0.6976; neighbours 1 B at 1.38 Å, 2 Mn at 1.91–2.09 Å
O ×1 at 0.6772 0.3215 0.3387; neighbours 1 B at 1.39 Å, 2 Mn at 1.94–2.06 Å
O ×1 at 0.0905 0.2719 0.2453; neighbours 1 B at 1.37 Å, 1 Li at 2.01 Å, 2 Mn at 2.10–2.16 Å
O ×1 at 0.7690 0.0322 0.9922; neighbours 1 B at 1.35 Å, 1 Li at 1.84 Å, 1 Mn at 1.91 Å
Volume 172.4 Å³ per formula unit, formation energy -2.327 eV/atom

Rb4P21I
Space group Cmcm (No. 63), 104 atoms in the conventional cell
Cell: a = 21.868 Å, b = 13.159 Å, c = 9.743 Å
Rb ×8 at 0.5848 0.6635 0.7500; neighbours 9 P at 3.29–3.96 Å, 1 I at 3.69 Å
Rb ×8 at 0.3801 0.0000 0.0000; neighbours 6 P at 3.51–3.72 Å, 2 I at 3.79 Å
P ×4 at 0.5000 0.4570 0.7500; neighbours 2 P at 2.14 Å, 2 Rb at 3.29 Å
P ×8 at 0.7295 0.9384 0.7500; neighbours 2 P at 2.14 Å, 2 Rb at 3.51 Å
P ×16 at 0.6507 0.6595 0.4256; neighbours 3 P at 2.19–2.24 Å, 1 Rb at 3.47 Å
P ×16 at 0.2791 0.7813 0.4164; neighbours 3 P at 2.21–2.22 Å, 1 Rb at 3.72 Å
P ×8 at 0.5000 0.6500 0.4149; neighbours 3 P at 2.14–2.22 Å, 2 Rb at 3.76 Å
P ×8 at 0.7199 0.2240 0.2500; neighbours 3 P at 2.15–2.21 Å, 1 Rb at 3.31 Å
P ×8 at 0.8274 0.0562 0.2500; neighbours 3 P at 2.14–2.24 Å, 1 Rb at 3.47 Å
P ×16 at 0.4254 0.7583 0.3652; neighbours 3 P at 2.19–2.24 Å, 2 Rb at 3.58–3.96 Å
I ×4 at 0.5000 0.9058 0.7500; neighbours 6 Rb at 3.69–3.79 Å
Volume 700.9 Å³ per formula unit, formation energy -0.344 eV/atom

Zr2Ti3Sn3
Space group P6_3/mcm (No. 193), 16 atoms in the conventional cell
Cell: a = 8.227 Å, c = 5.700 Å
Zr ×4 at 0.6667 0.3333 0.0000; neighbours 2 Zr at 2.85 Å, 6 Sn at 2.94 Å, 6 Ti at 3.40 Å
Ti ×6 at 0.7398 0.7398 0.7500; neighbours 5 Sn at 2.76–3.01 Å, 4 Zr at 3.40 Å, 6 Ti at 3.56–3.71 Å
Sn ×6 at 0.3788 0.3788 0.7500; neighbours 5 Ti at 2.76–3.01 Å, 4 Zr at 2.94 Å
Volume 167.1 Å³ per formula unit, formation energy -0.440 eV/atom
Same arrangement of atoms: Nb2V3Si3, Sc2V3Si3, Ti3V2Si3, Hf3Nb2Ga3

Ca2CoNb2O8
Space group C2/c (No. 15), 52 atoms in the conventional cell
Cell: a = 18.652 Å, b = 6.193 Å, c = 5.430 Å, β = 91.26 °
Ca ×8 at 0.7925 0.6907 0.2566; neighbours 8 O at 2.20–2.94 Å
Nb ×8 at 0.6104 0.6545 0.2619; neighbours 6 O at 1.85–2.30 Å
Co ×4 at 0.5000 0.1373 0.2500; neighbours 6 O at 2.09–2.23 Å
O ×8 at 0.5696 0.6305 0.5984; neighbours 2 Nb at 2.00–2.11 Å, 1 Co at 2.12 Å, 1 Ca at 2.89 Å
O ×8 at 0.5558 0.8533 0.0877; neighbours 1 Nb at 1.85 Å, 2 Co at 2.09–2.23 Å
O ×8 at 0.6824 0.5547 0.0150; neighbours 2 Nb at 2.02–2.30 Å, 4 Ca at 2.22–2.94 Å
O ×8 at 0.6830 0.1452 0.8445; neighbours 1 Nb at 1.88 Å, 3 Ca at 2.20–2.34 Å
Volume 156.8 Å³ per formula unit, formation energy -2.790 eV/atom

MgTbIn
Space group P-62m (No. 189), 9 atoms in the conventional cell
Cell: a = 7.495 Å, c = 4.628 Å
Tb ×3 at 0.5674 0.0000 0.5000; neighbours 5 In at 3.21–3.24 Å, 6 Mg at 3.36–3.64 Å, 6 Tb at 3.85–4.63 Å
Mg ×3 at 0.2424 0.0000 0.0000; neighbours 4 In at 2.90–2.94 Å, 2 Mg at 3.15 Å, 6 Tb at 3.36–3.64 Å
In ×2 at 0.3333 0.6667 0.0000; neighbours 3 Mg at 2.90 Å, 6 Tb at 3.21 Å
In ×1 at 0.0000 0.0000 0.5000; neighbours 6 Mg at 2.94 Å, 3 Tb at 3.24 Å
Volume 75.1 Å³ per formula unit, formation energy -0.488 eV/atom
Same arrangement of atoms: ScAgGe, ScIrP, MgCeGa, ZrRuP

LaGdBr2O2
Space group P4mm (No. 99), 6 atoms in the conventional cell
Cell: a = 4.008 Å, c = 7.602 Å
La ×1 at 0.5000 0.5000 0.8405; neighbours 4 O at 2.37 Å, 6 Br at 3.21–3.90 Å
Gd ×1 at 0.0000 0.0000 0.1509; neighbours 4 O at 2.28 Å, 6 Br at 3.23–3.87 Å
Br ×1 at 0.0000 0.0000 0.6416; neighbours 4 La at 3.21 Å, 2 Gd at 3.73–3.87 Å
Br ×1 at 0.5000 0.5000 0.3540; neighbours 4 Gd at 3.23 Å, 2 La at 3.70–3.90 Å
O ×2 at 0.0000 0.5000 0.0065; neighbours 2 Gd at 2.28 Å, 2 La at 2.37 Å
Volume 122.1 Å³ per formula unit, formation energy -3.250 eV/atom

SiO2
Space group P4/nbm (No. 125), 48 atoms in the conventional cell, origin choice 2
Cell: a = 12.219 Å, c = 4.295 Å
Si ×16 at 0.5222 0.8552 0.7407; neighbours 4 O at 1.53–1.69 Å
O ×8 at 0.0958 0.9042 0.1283; neighbours 2 Si at 1.66 Å
O ×8 at 0.8753 0.8753 0.0000; neighbours 2 Si at 1.69 Å
O ×8 at 0.5619 0.5619 0.5000; neighbours 2 Si at 1.53 Å
O ×8 at 0.7500 0.9966 0.5000; neighbours 2 Si at 1.67 Å
Volume 40.1 Å³ per formula unit, formation energy -2.627 eV/atom

* * *

Crystal structures (±0.05 eV per atom)

Li2CuV5O12
Space group C2 (No. 5), 40 atoms in the conventional cell
Cell: a = 10.611 Å, b = 8.332 Å, c = 5.583 Å, β = 111.37 °
Li ×2 at 0.0000 0.2879 0.0000
Li ×2 at 0.0000 0.7311 0.5000
V ×2 at 0.0000 0.9281 0.0000
V ×4 at 0.7787 0.3991 0.4831
V ×4 at 0.7771 0.6079 0.9594
Cu ×2 at 0.0000 0.1566 0.5000
O ×4 at 0.6070 0.4073 0.3822
O ×4 at 0.8089 0.2034 0.4143
O ×4 at 0.6069 0.6030 0.9397
O ×4 at 0.8444 0.5200 0.3112
O ×4 at 0.8506 0.4384 0.8149
O ×4 at 0.8812 0.7690 0.0620
Volume 229.8 Å³ per formula unit, formation energy -45.71 eV per formula unit

---

CaC2
Space group C2/c (No. 15), 12 atoms in the conventional cell
Cell: a = 6.564 Å, b = 4.182 Å, c = 7.294 Å, β = 106.97 °
Ca ×4 at 0.0000 0.8243 0.2500
C ×8 at 0.7817 0.3618 0.0588
Volume 47.9 Å³ per formula unit, formation energy -0.55 eV per formula unit

---

SrNdMn4O12
Space group P4/mmm (No. 123), 18 atoms in the conventional cell
Cell: a = 5.253 Å, c = 7.443 Å
Sr ×1 at 0.0000 0.0000 0.5000
Nd ×1 at 0.5000 0.5000 0.0000
Mn ×4 at 0.0000 0.5000 0.7445
O ×8 at 0.2551 0.2551 0.7635
O ×2 at 0.0000 0.5000 0.5000
O ×2 at 0.0000 0.5000 0.0000
Volume 205.4 Å³ per formula unit, formation energy -33.63 eV per formula unit
Same arrangement of atoms: SrCaFe4O12, SrCo4DyO12, EuDyV4O12, KLaFe4O12

---

Mg2MnIn3S8
Space group C2/m (No. 12), 28 atoms in the conventional cell
Cell: a = 13.088 Å, b = 7.442 Å, c = 7.368 Å, β = 123.79 °
Mg ×4 at 0.1218 0.5000 0.3700
Mn ×2 at 0.0000 0.0000 0.0000
In ×4 at 0.2500 0.2500 0.0000
In ×2 at 0.0000 0.0000 0.5000
S ×8 at 0.9925 0.2279 0.2253
S ×4 at 0.2379 0.0000 0.7475
S ×4 at 0.2462 0.0000 0.2350
Volume 298.2 Å³ per formula unit, formation energy -14.33 eV per formula unit